# Crystal structure (calculated, ±0.03 eV per atom)

### Ba4Cu3MoO12
Space group Im-3m (No. 229), 40 atoms in the conventional cell
Cell: a = 7.945 Å
Ba ×8 at 0.7500 0.7500 0.7500; neighbours 12 O at 2.81 Å
Cu ×6 at 0.0000 0.0000 0.5000; neighbours 6 O at 1.99–2.06 Å
Mo ×2 at 0.0000 0.0000 0.0000; neighbours 6 O at 1.91 Å
O ×12 at 0.5000 0.2500 0.0000; neighbours 2 Cu at 1.99 Å, 4 Ba at 2.81 Å
O ×12 at 0.5000 0.5000 0.7410; neighbours 1 Mo at 1.91 Å, 1 Cu at 2.06 Å, 4 Ba at 2.81 Å
Volume 250.7 Å³ per formula unit, formation energy -37.84 eV per formula unit